## Crystal structures of Na2MgCd2V2O8 (calculated, ±7 meV/atom)

A) P1, 218.4 Å³ per formula unit, energy above the lowest 54 meV/atom
   Na: 4 to 5 O at 2.30–2.96 Å
   Mg: 3 O at 1.95–2.09 Å
   V: 4 O at 1.69–1.76 Å
   Cd: 2 to 6 O at 2.25–2.44 Å
   O: 1 V at 1.69–1.76 Å, 0 to 2 Cd at 2.25–2.44 Å, 1 to 2 Na at 2.30–2.96 Å, 0 to 1 Mg at 1.95–2.09 Å
B) Amm2, 207.5 Å³ per formula unit, energy above the lowest 107 meV/atom
   Na: 5 O at 2.26–2.50 Å
   Mg: 4 O at 1.93–1.95 Å
   V: 4 O at 1.71–1.90 Å
   Cd: 4 O at 2.07–2.53 Å
   O: 1 V at 1.71–1.90 Å, 0 to 1 Mg at 1.93–1.95 Å, 1 Cd at 2.07–2.53 Å, 0 to 2 Na at 2.26–2.50 Å
C) P1, 172.7 Å³ per formula unit, energy above the lowest 0 meV/atom
   Na: 6 O at 2.22–2.63 Å
   Mg: 6 O at 2.01–2.39 Å
   V: 6 O at 1.75–2.58 Å
   Cd: 5 O at 2.20–2.37 Å
   O: 1 to 2 V at 1.75–2.58 Å, 0 to 2 Mg at 2.01–2.39 Å, 1 to 2 Na at 2.22–2.63 Å, 0 to 2 Cd at 2.20–2.37 Å
D) Pm, 192.2 Å³ per formula unit, energy above the lowest 86 meV/atom
   Na: 4 to 5 O at 2.14–2.43 Å
   Mg: 6 O at 1.98–2.22 Å
   V: 4 O at 1.72–1.91 Å
   Cd: 6 O at 2.23–2.51 Å
   O: 1 V at 1.72–1.91 Å, 0 to 1 Mg at 1.98–2.22 Å, 1 to 2 Cd at 2.23–2.51 Å, 0 to 2 Na at 2.14–2.43 Å
E) P1, 206.4 Å³ per formula unit, energy above the lowest 18 meV/atom
   Na: 4 to 6 O at 2.29–2.49 Å
   Mg: 6 O at 2.05–2.50 Å
   V: 4 O at 1.74–1.91 Å
   Cd: 4 O at 2.06–2.26 Å
   O: 1 V at 1.74–1.91 Å, 0 to 2 Cd at 2.06–2.26 Å, 0 to 2 Na at 2.29–2.49 Å, 0 to 1 Mg at 2.05–2.50 Å

## Crystal structures of Na2MgCo2O4 (±6 kJ/mol)

A) R3m, 110.1 Å³ per formula unit, energy above the lowest 71.1 kJ/mol
   Na: 4 to 6 O at 1.97–2.64 Å
   Mg: 4 O at 1.97–2.03 Å
   Co: 4 O at 1.92–2.10 Å
   O: 1 to 3 Co at 1.92–2.10 Å, 1 to 3 Na at 1.97–2.64 Å, 0 to 3 Mg at 1.97–2.03 Å
B) Cm, 108.1 Å³ per formula unit, energy above the lowest 0.0 kJ/mol
   Na: 5 O at 2.27–2.70 Å
   Mg: 4 O at 1.93–2.01 Å
   Co: 4 to 5 O at 1.91–2.17 Å
   O: 1 to 3 Co at 1.91–2.17 Å, 1 to 4 Na at 2.27–2.70 Å, 0 to 2 Mg at 1.93–2.01 Å
C) P1, 107.0 Å³ per formula unit, energy above the lowest 12.4 kJ/mol
   Na: 4 to 5 O at 2.22–2.65 Å
   Mg: 5 O at 2.00–2.17 Å
   Co: 4 O at 1.92–2.11 Å
   O: 1 to 3 Co at 1.92–2.11 Å, 0 to 2 Mg at 2.00–2.17 Å, 1 to 4 Na at 2.22–2.65 Å
D) Cm, 110.1 Å³ per formula unit, energy above the lowest 71.1 kJ/mol
   Na: 4 to 6 O at 1.97–2.66 Å
   Mg: 4 O at 1.97–2.03 Å
   Co: 4 O at 1.92–2.10 Å
   O: 1 to 3 Co at 1.92–2.10 Å, 1 to 3 Na at 1.97–2.66 Å, 0 to 3 Mg at 1.97–2.03 Å
E) R3m, 101.2 Å³ per formula unit, energy above the lowest 70.1 kJ/mol
   Na: 3 to 6 O at 2.29–2.38 Å
   Mg: 4 O at 1.91–1.97 Å
   Co: 3 to 6 O at 1.91–1.99 Å
   O: 0 to 3 Co at 1.91–1.99 Å, 0 to 3 Mg at 1.91–1.97 Å, 0 to 3 Na at 2.29–2.38 Å

## Crystal structures of Na2MgCu4Nb2S8 (±3 kcal/mol)

1) Pm, 367.1 Å³ per formula unit, relative energy 37.5 kcal/mol; a = 5.544 Å, b = 7.806 Å, c = 8.485 Å, β = 90.6 °
   Na: 4 to 7 S at 2.82–3.30 Å
   Mg: 3 S at 2.39–2.63 Å
   Nb: 4 S at 2.23–2.60 Å, 1 to 3 Cu at 2.68–2.76 Å
   Cu: 3 to 4 S at 2.27–2.38 Å, 1 Nb at 2.68–2.76 Å
   S: 1 Nb at 2.23–2.60 Å, 1 to 3 Cu at 2.27–2.38 Å, 1 to 2 Na at 2.82–3.30 Å, 0 to 1 Mg at 2.39–2.63 Å

2) P1, 319.6 Å³ per formula unit, relative energy 0.0 kcal/mol; a = 5.873 Å, b = 7.102 Å, c = 7.995 Å, α = 76.2 °, β = 81.2 °, γ = 85.0 °
   Na: 6 S at 2.68–3.39 Å
   Mg: 5 S at 2.46–2.65 Å
   Nb: 4 to 6 S at 2.30–2.72 Å, 0 to 1 Cu at 2.74 Å
   Cu: 3 to 4 S at 2.17–2.66 Å, 0 to 1 Nb at 2.74 Å
   S: 1 to 2 Nb at 2.30–2.72 Å, 1 to 3 Cu at 2.17–2.66 Å, 1 to 2 Na at 2.68–3.39 Å, 0 to 1 Mg at 2.46–2.65 Å

## Crystal structures of Na2MgH4S2O8 (±7 meV/atom)

1) P-1, 192.6 Å³ per formula unit, energy above the lowest 0 meV/atom
   Na: 6 O at 2.34–2.47 Å
   Mg: 6 O at 2.06–2.09 Å
   H: 1 O at 0.98 Å
   S: 3 O at 1.53 Å
   O: 0 to 1 S at 1.53 Å, 0 to 1 Mg at 2.06–2.09 Å, 1 to 2 Na at 2.34–2.47 Å, 0 to 2 H at 0.98 Å
2) P-1, 207.3 Å³ per formula unit, energy above the lowest 203 meV/atom
   Na: 4 O at 2.39–2.43 Å
   Mg: 6 O at 2.03–2.09 Å
   H: 1 O at 0.96–1.00 Å
   S: 3 O at 1.47–1.66 Å
   O: 0 to 1 S at 1.47–1.66 Å, 0 to 1 Mg at 2.03–2.09 Å, 0 to 1 H at 0.96–1.00 Å, 0 to 4 Na at 2.39–2.43 Å